## Polymorphs of K2ThMo3O12 (calculated, ±12 kJ/mol)

1) P-1, 286.7 Å³ per formula unit, energy above the lowest 105.8 kJ/mol
   K: 7 to 8 O at 2.59–3.27 Å
   Th: 8 O at 2.32–2.58 Å
   Mo: 5 O at 1.71–2.49 Å
   O: 1 to 2 Mo at 1.71–2.49 Å, 0 to 2 Th at 2.32–2.58 Å, 0 to 2 K at 2.59–3.27 Å

2) C2/c, 271.7 Å³ per formula unit, energy above the lowest 0.0 kJ/mol
   K: 8 O at 2.68–2.91 Å
   Th: 8 O at 2.32–2.51 Å
   Mo: 4 O at 1.71–1.89 Å
   O: 1 Mo at 1.71–1.89 Å, 0 to 2 K at 2.68–2.91 Å, 0 to 2 Th at 2.32–2.51 Å

---

## Polymorphs of ThN4F8 (±2 kcal/mol)

A) P-1, 213.8 Å³ per formula unit, relative energy 0.0 kcal/mol; a = 5.817 Å, b = 7.779 Å, c = 9.746 Å, α = 87.7 °, β = 76.8 °, γ = 85.0 °
   Th: 7 F at 2.11–2.88 Å, 1 N at 2.98 Å
   N: 0 to 1 N at 1.10 Å, 0 to 1 Th at 2.98 Å, 0 to 2 F at 1.33–1.38 Å
   F: 0 to 1 N at 1.33–1.38 Å, 0 to 2 Th at 2.11–2.88 Å
B) P-1, 254.5 Å³ per formula unit, relative energy 214.0 kcal/mol; a = 7.484 Å, b = 7.908 Å, c = 9.366 Å, α = 93.7 °, β = 112.9 °, γ = 90.8 °
   Th: 7 F at 2.10–2.89 Å
   N: 1 F at 1.30–1.34 Å
   F: 0 to 1 N at 1.30–1.34 Å, 0 to 2 Th at 2.10–2.89 Å